Crystal structures (computed, ±0.05 eV/atom)

### MgSn2
Space group P6_3/mmc (No. 194), 6 atoms in the conventional cell
Cell: a = 3.325 Å, c = 15.499 Å
Mg ×2 at 0.6667 0.3333 0.2500; neighbours 6 Sn at 3.14 Å, 6 Mg at 3.32 Å
Sn ×4 at 0.3333 0.6667 0.4101; neighbours 3 Mg at 3.14 Å, 9 Sn at 3.32–3.39 Å
Volume 74.2 Å³ per formula unit, formation energy 0.004 eV/atom

### Fe2O3F
Space group Imma (No. 74), 24 atoms in the conventional cell
Cell: a = 5.946 Å, b = 6.141 Å, c = 6.634 Å
Fe ×4 at 0.0000 0.2500 0.2182; neighbours 5 O at 1.95 Å, 1 F at 2.12 Å
Fe ×4 at 0.2500 0.2500 0.7500; neighbours 4 O at 1.83–1.88 Å, 2 F at 2.05 Å
O ×4 at 0.0000 0.2500 0.9237; neighbours 3 Fe at 1.88–1.95 Å
O ×8 at 0.2500 0.9519 0.7500; neighbours 3 Fe at 1.83–1.95 Å
F ×4 at 0.5000 0.2500 0.9621; neighbours 3 Fe at 2.05–2.12 Å
Volume 60.6 Å³ per formula unit, formation energy -1.653 eV/atom

### Cs3NdMo3O12
Space group Pnma (No. 62), 76 atoms in the conventional cell
Cell: a = 9.150 Å, b = 6.316 Å, c = 25.538 Å
Cs ×4 at 0.5236 0.7500 0.9072; neighbours 12 O at 3.03–3.93 Å
Cs ×4 at 0.5949 0.7500 0.3172; neighbours 9 O at 2.97–3.52 Å
Cs ×4 at 0.6983 0.7500 0.7399; neighbours 10 O at 3.08–4.06 Å
Nd ×4 at 0.8134 0.7500 0.0403; neighbours 7 O at 2.32–2.46 Å
Mo ×4 at 0.2602 0.7500 0.0262; neighbours 4 O at 1.73–1.78 Å
Mo ×4 at 0.9817 0.7500 0.8981; neighbours 4 O at 1.75–1.77 Å
Mo ×4 at 0.6075 0.7500 0.1746; neighbours 4 O at 1.76–1.80 Å
O ×4 at 0.3004 0.7500 0.0925; neighbours 1 Mo at 1.73 Å, 3 Cs at 2.97–3.55 Å
O ×8 at 0.3345 0.5240 0.9944; neighbours 1 Mo at 1.78 Å, 1 Nd at 2.37 Å, 2 Cs at 3.16–3.32 Å
O ×4 at 0.0682 0.7500 0.0162; neighbours 1 Mo at 1.78 Å, 1 Nd at 2.41 Å
O ×4 at 0.9038 0.7500 0.8355; neighbours 1 Mo at 1.75 Å, 5 Cs at 3.08–3.93 Å
O ×4 at 0.8385 0.7500 0.9442; neighbours 1 Mo at 1.76 Å, 1 Nd at 2.46 Å, 1 Cs at 3.03 Å
O ×8 at 0.0899 0.5177 0.9029; neighbours 1 Mo at 1.77 Å, 1 Nd at 2.40 Å, 2 Cs at 3.24–4.06 Å
O ×8 at 0.5144 0.9798 0.1949; neighbours 1 Mo at 1.76 Å, 4 Cs at 3.08–3.52 Å
O ×4 at 0.7763 0.7500 0.2078; neighbours 1 Mo at 1.76 Å, 4 Cs at 2.98–3.27 Å
O ×4 at 0.6347 0.7500 0.1049; neighbours 1 Mo at 1.80 Å, 1 Nd at 2.32 Å, 2 Cs at 3.49 Å
Volume 369.0 Å³ per formula unit, formation energy -2.439 eV/atom

### Na14La3Ta5Si12O48
Space group P1 (No. 1), 246 atoms in the conventional cell
Cell: a = 9.100 Å, b = 15.751 Å, c = 21.847 Å, α = 91.06 °, β = 90.16 °, γ = 90.02 °
Na: neighbours 5 to 8 O at 2.20–3.04 Å
La: neighbours 6 to 8 O at 2.24–3.41 Å
Ta: neighbours 6 to 7 O at 1.90–2.42 Å
Si: neighbours 4 O at 1.57–1.70 Å
O: neighbours 1 Si at 1.57–1.70 Å, 0 to 1 Ta at 1.90–2.42 Å, 0 to 4 Na at 2.20–3.04 Å, 0 to 1 La at 2.24–3.41 Å
Volume 1043.7 Å³ per formula unit, formation energy -2.946 eV/atom

### SmFeO3
Space group Pnma (No. 62), 20 atoms in the conventional cell
Cell: a = 5.607 Å, b = 7.658 Å, c = 5.359 Å
Sm ×4 at 0.0620 0.2500 0.5149; neighbours 9 O at 2.29–3.17 Å
Fe ×4 at 0.5000 0.0000 0.5000; neighbours 6 O at 1.99–2.03 Å
O ×4 at 0.4681 0.2500 0.4013; neighbours 2 Fe at 1.99 Å, 3 Sm at 2.29–3.17 Å
O ×8 at 0.3011 0.0514 0.8032; neighbours 2 Fe at 2.01–2.03 Å, 3 Sm at 2.32–2.68 Å
Volume 57.5 Å³ per formula unit, formation energy -2.816 eV/atom

### Sm3CrS6
Space group Pnnm (No. 58), 40 atoms in the conventional cell
Cell: a = 13.381 Å, b = 15.942 Å, c = 3.815 Å
Sm ×4 at 0.0526 0.7822 0.0000; neighbours 8 S at 2.81–2.97 Å
Sm ×4 at 0.2595 0.5972 0.0000; neighbours 9 S at 2.79–3.55 Å
Sm ×4 at 0.8213 0.6481 0.0000; neighbours 7 S at 2.74–2.86 Å
Cr ×2 at 0.5000 0.0000 0.0000; neighbours 6 S at 2.41–2.48 Å
Cr ×2 at 0.5000 0.5000 0.0000; neighbours 6 S at 2.34–2.49 Å
S ×4 at 0.6240 0.6031 0.0000; neighbours 1 Cr at 2.34 Å, 4 Sm at 2.74–3.55 Å
S ×4 at 0.6891 0.7894 0.0000; neighbours 5 Sm at 2.79–2.88 Å
S ×4 at 0.6786 0.0199 0.0000; neighbours 1 Cr at 2.41 Å, 4 Sm at 2.80–2.88 Å
S ×4 at 0.0242 0.5973 0.0000; neighbours 2 Cr at 2.48 Å, 3 Sm at 2.83–3.15 Å
S ×4 at 0.6005 0.2551 0.0000; neighbours 5 Sm at 2.76–3.01 Å
S ×4 at 0.9198 0.9260 0.0000; neighbours 2 Cr at 2.49 Å, 3 Sm at 2.89 Å
Volume 203.5 Å³ per formula unit, formation energy -2.032 eV/atom

### Sc2RhGa
Space group Fm-3m (No. 225), 16 atoms in the conventional cell
Cell: a = 6.547 Å
Sc ×8 at 0.2500 0.2500 0.2500; neighbours 4 Rh at 2.83 Å, 4 Ga at 2.83 Å, 6 Sc at 3.27 Å
Ga ×4 at 0.5000 0.5000 0.0000; neighbours 8 Sc at 2.83 Å, 6 Rh at 3.27 Å
Rh ×4 at 0.0000 0.5000 0.0000; neighbours 8 Sc at 2.83 Å, 6 Ga at 3.27 Å
Volume 70.1 Å³ per formula unit, formation energy -0.783 eV/atom

### V2OF5
Space group P1 (No. 1), 32 atoms in the conventional cell
Cell: a = 5.108 Å, b = 5.315 Å, c = 16.879 Å, α = 83.15 °, β = 81.33 °, γ = 61.33 °
V ×1 at 0.3615 0.3639 0.8830; neighbours 1 O at 1.63 Å, 5 F at 1.91–2.02 Å
V ×1 at 0.8753 0.8722 0.3755; neighbours 5 F at 1.90–1.97 Å, 1 O at 1.99 Å
V ×1 at 0.7659 0.7278 0.7472; neighbours 1 O at 1.62 Å, 5 F at 1.91–2.03 Å
V ×1 at 0.2542 0.2457 0.2484; neighbours 5 F at 1.90–1.97 Å, 1 O at 1.99 Å
V ×1 at 0.1133 0.1308 0.6258; neighbours 5 F at 1.89–1.97 Å, 1 O at 2.00 Å
V ×1 at 0.6245 0.6496 0.1284; neighbours 1 O at 1.62 Å, 5 F at 1.90–2.03 Å
V ×1 at 0.0014 0.0059 0.9995; neighbours 5 F at 1.90–1.98 Å, 1 O at 1.99 Å
V ×1 at 0.4771 0.5124 0.4920; neighbours 1 O at 1.63 Å, 5 F at 1.90–2.02 Å
O ×1 at 0.2734 0.6519 0.4175; neighbours 2 V at 1.63–1.99 Å
O ×1 at 0.2272 0.2216 0.9578; neighbours 2 V at 1.63–1.99 Å
O ×1 at 0.9969 0.4654 0.6911; neighbours 2 V at 1.62–2.00 Å
O ×1 at 0.5410 0.9135 0.1837; neighbours 2 V at 1.62–1.99 Å
F ×1 at 0.7717 0.1747 0.9110; neighbours 2 V at 1.90–1.95 Å
F ×1 at 0.2939 0.6958 0.9381; neighbours 2 V at 1.90–1.95 Å
F ×1 at 0.7994 0.1832 0.4367; neighbours 2 V at 1.90–1.95 Å
F ×1 at 0.4658 0.0758 0.8096; neighbours 2 V at 1.91–2.03 Å
F ×1 at 0.9489 0.9777 0.7141; neighbours 2 V at 1.89–1.95 Å
F ×1 at 0.4739 0.4495 0.2128; neighbours 2 V at 1.90–1.96 Å
F ×1 at 0.9796 0.6038 0.8408; neighbours 2 V at 1.92 Å
F ×1 at 0.4712 0.0940 0.3394; neighbours 2 V at 1.90–1.97 Å
F ×1 at 0.2959 0.2723 0.5364; neighbours 2 V at 1.92 Å
F ×1 at 0.9490 0.5730 0.3103; neighbours 2 V at 1.90–1.97 Å
F ×1 at 0.4950 0.9293 0.6649; neighbours 2 V at 1.90–1.95 Å
F ×1 at 0.7186 0.7095 0.4641; neighbours 2 V at 1.90–1.95 Å
F ×1 at 0.0272 0.4007 0.1584; neighbours 2 V at 1.91–1.94 Å
F ×1 at 0.7838 0.7810 0.0331; neighbours 2 V at 1.90–1.98 Å
F ×1 at 0.7385 0.3342 0.5828; neighbours 2 V at 1.90–2.02 Å
F ×1 at 0.5184 0.5570 0.7927; neighbours 2 V at 1.91–2.02 Å
F ×1 at 0.0325 0.0390 0.2862; neighbours 2 V at 1.92 Å
F ×1 at 0.7170 0.3090 0.0650; neighbours 2 V at 1.90–2.03 Å
F ×1 at 0.2135 0.7941 0.5659; neighbours 2 V at 1.90–1.97 Å
F ×1 at 0.2358 0.8233 0.0883; neighbours 2 V at 1.92 Å
Volume 99.2 Å³ per formula unit, formation energy -3.014 eV/atom